## Relaxed crystal structure (calculated, ±0.6 kJ/mol per atom)

Si
Space group P-3m1 (No. 164), 58 atoms in the conventional cell
Cell: a = 9.932 Å, c = 15.994 Å
Si ×12 at 0.6204 0.6194 0.7051
Si ×12 at 0.7559 0.9999 0.8264
Si ×12 at 0.5791 0.6664 0.9418
Si ×6 at 0.7332 0.8666 0.5005
Si ×6 at 0.5827 0.7914 0.3783
Si ×6 at 0.5829 0.7914 0.6230
Si ×2 at 0.3333 0.6667 0.5726
Si ×2 at 0.3333 0.6667 0.4285
Volume 23.6 Å³ per formula unit, formation energy 20 kJ/mol